Median bond lengths in relaxed crystals (calculated)

| bond | neighbours | average length, median (Å) | average length, middle 80% (Å) | crystals | example |
| --- | --- | --- | --- | --- | --- |
| Al(III)–I | 6 | 2.72 | 2.72–2.73 | 9 | K3AlI6 |

---

Mixtures of solids and their lowest-energy products at 0 K

AlI3 + Pm → Al + PmI3
Formation energies (kJ/mol): AlI3 −303; Pm 0; Al 0; PmI3 −601.
ΔE = 1×(0) + 1×(−601) − 1×(−303) − 1×(0) = −298 ± 10 kJ/mol

3 BaO + 2 Nd → 3 Ba + Nd2O3
Formation energies (kJ/mol): BaO −553; Nd 0; Ba 0; Nd2O3 −1807.
ΔE = 3×(0) + 1×(−1807) − 3×(−553) − 2×(0) = −148 ± 15 kJ/mol

CCl4 + 2 Ba → C + 2 BaCl2
Formation energies (kJ/mol): CCl4 −142; Ba 0; C 0; BaCl2 −865.
ΔE = 1×(0) + 2×(−865) − 1×(−142) − 2×(0) = −1588 ± 13 kJ/mol

PuO2 + Os: no products of lower energy found

Pm2Se3 + SiSe2: no products of lower energy found

3 NiF2 + 2 Ga → 3 Ni + 2 GaF3
Formation energies (kJ/mol): NiF2 −660; Ga 0; Ni 0; GaF3 −1135.
ΔE = 3×(0) + 2×(−1135) − 3×(−660) − 2×(0) = −290 ± 20 kJ/mol

---

Median bond lengths in relaxed crystals

- Al(III)–I: neighbours 6, average length, median 2.72 Å, average length, middle 80% 2.72–2.73 Å, crystals 9, example Rb2KAlI6
- Ga(III)–I: neighbours 6, average length, median 2.75 Å, average length, middle 80% 2.75–2.77 Å, crystals 12, example Cs3GaI6
- In(III)–I: neighbours 6, average length, median 2.87 Å, average length, middle 80% 2.87–2.88 Å, crystals 12, example Rb2AgInI6
- Tl(III)–I: neighbours 6, average length, median 2.92 Å, average length, middle 80% 2.92–2.94 Å, crystals 11, example Na3TlI6